## Crystal structures (computed, ±0.03 eV/atom)

ZnCu2SiSe4
Space group I-4 (No. 82), 16 atoms in the conventional cell
Cell: a = 5.557 Å, c = 10.862 Å
Zn ×2; neighbours 4 Se at 2.44 Å
Cu ×2; neighbours 4 Se at 2.44 Å
Cu ×2; neighbours 4 Se at 2.40 Å
Si ×2; neighbours 4 Se at 2.29 Å
Se ×8; neighbours 1 Si at 2.29 Å, 2 Cu at 2.40–2.44 Å, 1 Zn at 2.44 Å
Volume 167.7 Å³ per formula unit, formation energy −0.576 eV/atom

---

CuSm3Se6
Space group P2_1/m (No. 11), 40 atoms in the conventional cell
Cell: a = 7.094 Å, b = 16.880 Å, c = 7.836 Å, β = 90.57 °
Sm ×2; neighbours 8 Se at 2.82–3.10 Å
Sm ×4; neighbours 8 Se at 2.94–3.08 Å
Sm ×4; neighbours 8 Se at 2.90–3.14 Å
Sm ×2; neighbours 8 Se at 2.82–3.08 Å
Cu ×4; neighbours 4 Se at 2.38–2.55 Å
Se ×4; neighbours 2 Cu at 2.50–2.55 Å, 4 Sm at 2.94–3.14 Å
Se ×2; neighbours 4 Sm at 2.82–2.95 Å
Se ×4; neighbours 1 Se at 2.49 Å, 4 Sm at 3.01–3.08 Å
Se ×4; neighbours 1 Se at 2.47 Å, 4 Sm at 3.03–3.10 Å
Se ×4; neighbours 1 Cu at 2.40 Å, 4 Sm at 3.01–3.07 Å
Se ×2; neighbours 4 Sm at 2.82–2.90 Å
Se ×4; neighbours 1 Cu at 2.38 Å, 4 Sm at 2.94–3.02 Å
Volume 234.5 Å³ per formula unit, formation energy −1.715 eV/atom

---

Cu3Sm31Se48
Space group P1 (No. 1), 82 atoms in the conventional cell
Cell: a = 7.549 Å, b = 7.583 Å, c = 37.019 Å, α = 90.23 °, β = 90.07 °, γ = 109.23 °
Sm: neighbours 8 Se at 2.86–3.36 Å
Cu: neighbours 3 Se at 2.33–2.46 Å
Se: neighbours 5 to 6 Sm at 2.86–3.36 Å, 0 to 1 Cu at 2.33–2.46 Å
Volume 2000.9 Å³ per formula unit, formation energy −2.044 eV/atom